## Crystal structures (computed, ±0.05 eV/atom)

Li5GaO4
Space group P4_22_12 (No. 94), 20 atoms in the conventional cell
Cell: a = 6.331 Å, c = 4.662 Å
Li ×4 at 0.5000 0.0000 0.9726; neighbours 4 O at 2.00–2.05 Å
Li ×2 at 0.0000 0.0000 0.0000; neighbours 4 O at 1.96 Å
Li ×4 at 0.2354 0.7646 0.0000; neighbours 4 O at 1.97 Å
Ga ×2 at 0.5000 0.5000 0.0000; neighbours 4 O at 1.86 Å
O ×8 at 0.2609 0.5058 0.7687; neighbours 1 Ga at 1.86 Å, 5 Li at 1.96–2.05 Å
Volume 93.4 Å³ per formula unit, formation energy -2.028 eV/atom

NiMnBi2O6
Space group C2/c (No. 15), 40 atoms in the conventional cell
Cell: a = 9.409 Å, b = 5.389 Å, c = 9.534 Å, β = 107.61 °
Mn ×4 at 0.2500 0.2500 0.0000; neighbours 6 O at 1.89–1.93 Å
Ni ×4 at 0.0000 0.7596 0.7500; neighbours 6 O at 2.05–2.07 Å
Bi ×8 at 0.3681 0.2793 0.3746; neighbours 6 O at 2.22–2.71 Å
O ×8 at 0.4095 0.3071 0.9185; neighbours 1 Mn at 1.91 Å, 1 Ni at 2.05 Å, 2 Bi at 2.28–2.41 Å
O ×8 at 0.3389 0.9633 0.1133; neighbours 1 Mn at 1.93 Å, 1 Ni at 2.06 Å, 2 Bi at 2.22–2.71 Å
O ×8 at 0.1510 0.9608 0.3419; neighbours 1 Mn at 1.89 Å, 1 Ni at 2.07 Å, 2 Bi at 2.24–2.61 Å
Volume 115.2 Å³ per formula unit, formation energy -1.418 eV/atom

Li3FeCPO7
Space group P2_1/c (No. 14), 52 atoms in the conventional cell
Cell: a = 9.231 Å, b = 6.083 Å, c = 9.712 Å, β = 100.55 °
Li ×4 at 0.3946 0.6048 0.4267; neighbours 4 O at 1.85–1.96 Å
Li ×4 at 0.2144 0.9984 0.1451; neighbours 4 O at 1.95–2.08 Å
Li ×4 at 0.0955 0.2615 0.4132; neighbours 4 O at 1.94–2.00 Å
Fe ×4 at 0.2285 0.4934 0.1453; neighbours 5 O at 2.02–2.15 Å
P ×4 at 0.0969 0.7524 0.3657; neighbours 4 O at 1.53–1.55 Å
C ×4 at 0.4773 0.2446 0.2972; neighbours 3 O at 1.25–1.30 Å
O ×4 at 0.4703 0.3085 0.4183; neighbours 1 C at 1.25 Å, 2 Li at 1.85–1.94 Å
O ×4 at 0.3977 0.6970 0.2377; neighbours 1 C at 1.29 Å, 1 Li at 1.92 Å, 1 Fe at 2.07 Å
O ×4 at 0.3593 0.2300 0.2012; neighbours 1 C at 1.30 Å, 1 Li at 1.95 Å, 1 Fe at 2.02 Å
O ×4 at 0.1713 0.9622 0.4324; neighbours 1 P at 1.54 Å, 1 Li at 1.95 Å, 1 Fe at 2.06 Å
O ×4 at 0.1856 0.5522 0.4299; neighbours 1 P at 1.53 Å, 3 Li at 1.95–2.08 Å
O ×4 at 0.0632 0.2408 0.1117; neighbours 1 P at 1.54 Å, 2 Li at 2.00 Å, 1 Fe at 2.15 Å
O ×4 at 0.0970 0.7527 0.2059; neighbours 1 P at 1.55 Å, 2 Li at 1.94–2.00 Å, 1 Fe at 2.14 Å
Volume 134.1 Å³ per formula unit, formation energy -2.224 eV/atom

MgMn8S8O24
Space group P1 (No. 1), 41 atoms in the conventional cell
Cell: a = 5.210 Å, b = 9.022 Å, c = 13.007 Å, α = 84.27 °, β = 83.40 °, γ = 78.24 °
Mg ×1 at 0.4183 0.7563 0.1076; neighbours 3 O at 1.96–2.16 Å
Mn ×1 at 0.2574 0.4357 0.1247; neighbours 6 O at 2.13–2.54 Å
Mn ×1 at 0.6546 0.0857 0.5883; neighbours 6 O at 2.16–2.31 Å
Mn ×1 at 0.6265 0.5489 0.8912; neighbours 5 O at 2.10–2.35 Å
Mn ×1 at 0.4041 0.9071 0.4147; neighbours 7 O at 2.10–2.45 Å
Mn ×1 at 0.1127 0.7706 0.7283; neighbours 6 O at 2.09–2.51 Å
Mn ×1 at 0.9768 0.8333 0.2414; neighbours 3 O at 2.12–2.18 Å
Mn ×1 at 0.8630 0.2309 0.2829; neighbours 6 O at 2.13–2.35 Å
Mn ×1 at 0.0728 0.2525 0.7624; neighbours 5 O at 2.10–2.22 Å
S ×1 at 0.6135 0.5562 0.3034; neighbours 3 O at 1.54 Å
S ×1 at 0.5010 0.9179 0.8127; neighbours 3 O at 1.52–1.55 Å
S ×1 at 0.5103 0.4329 0.6740; neighbours 3 O at 1.51–1.56 Å
S ×1 at 0.4590 0.0938 0.2139; neighbours 3 O at 1.53–1.56 Å
S ×1 at 0.0856 0.2409 0.5079; neighbours 3 O at 1.54 Å
S ×1 at 0.8680 0.2481 0.0166; neighbours 3 O at 1.52–1.55 Å
S ×1 at 0.9693 0.7512 0.5013; neighbours 3 O at 1.53 Å
S ×1 at 0.9995 0.7379 0.9712; neighbours 3 O at 1.51–1.58 Å
O ×1 at 0.7287 0.9360 0.7288; neighbours 1 S at 1.54 Å, 2 Mn at 2.18–2.24 Å
O ×1 at 0.4610 0.5675 0.2071; neighbours 1 S at 1.54 Å, 1 Mg at 2.02 Å, 1 Mn at 2.17 Å
O ×1 at 0.2164 0.0624 0.2834; neighbours 1 S at 1.53 Å, 2 Mn at 2.14–2.28 Å
O ×1 at 0.6916 0.4136 0.7641; neighbours 1 S at 1.56 Å, 2 Mn at 2.11–2.21 Å
O ×1 at 0.2563 0.6290 0.0075; neighbours 1 S at 1.58 Å, 1 Mg at 2.16 Å, 2 Mn at 2.20–2.35 Å
O ×1 at 0.7143 0.8715 0.5098; neighbours 1 S at 1.54 Å, 2 Mn at 2.10–2.23 Å
O ×1 at 0.6206 0.3774 0.0127; neighbours 1 S at 1.55 Å, 2 Mn at 2.10–2.26 Å
O ×1 at 0.3349 0.1176 0.4913; neighbours 1 S at 1.54 Å, 2 Mn at 2.16–2.18 Å
O ×1 at 0.7827 0.6920 0.0471; neighbours 1 S at 1.51 Å, 1 Mg at 1.96 Å
O ×1 at 0.1487 0.8094 0.5669; neighbours 1 S at 1.53 Å, 2 Mn at 2.09–2.45 Å
O ×1 at 0.0399 0.2901 0.9202; neighbours 1 S at 1.52 Å, 1 Mn at 2.10 Å
O ×1 at 0.8813 0.1947 0.4473; neighbours 1 S at 1.54 Å, 2 Mn at 2.14–2.31 Å
O ×1 at 0.6806 0.0211 0.2848; neighbours 1 S at 1.56 Å, 3 Mn at 2.12–2.38 Å
O ×1 at 0.2532 0.5263 0.7162; neighbours 1 S at 1.51 Å, 1 Mn at 2.19 Å
O ×1 at 0.2542 0.0075 0.7675; neighbours 1 S at 1.52 Å, 2 Mn at 2.22–2.51 Å
O ×1 at 0.8879 0.4643 0.2709; neighbours 1 S at 1.54 Å, 2 Mn at 2.13–2.54 Å
O ×1 at 0.0081 0.2818 0.1075; neighbours 1 S at 1.54 Å, 2 Mn at 2.13–2.35 Å
O ×1 at 0.9691 0.1979 0.6182; neighbours 1 S at 1.54 Å, 2 Mn at 2.14–2.18 Å
O ×1 at 0.9547 0.6690 0.8731; neighbours 1 S at 1.54 Å, 2 Mn at 2.16–2.18 Å
O ×1 at 0.1054 0.7876 0.3929; neighbours 1 S at 1.54 Å, 2 Mn at 2.12 Å
O ×1 at 0.4623 0.2612 0.2253; neighbours 1 S at 1.54 Å, 2 Mn at 2.13–2.25 Å
O ×1 at 0.4378 0.2741 0.6776; neighbours 1 S at 1.55 Å, 2 Mn at 2.12–2.20 Å
O ×1 at 0.4609 0.7541 0.8035; neighbours 1 S at 1.55 Å, 2 Mn at 2.13–2.15 Å
O ×1 at 0.6560 0.7194 0.3064; neighbours 1 S at 1.54 Å, 2 Mn at 2.18–2.39 Å
Volume 592.8 Å³ per formula unit, formation energy -1.630 eV/atom

Mn2SiO4
Space group Pnma (No. 62), 28 atoms in the conventional cell
Cell: a = 10.554 Å, b = 6.230 Å, c = 4.881 Å
Mn ×4 at 0.2799 0.7500 0.9877; neighbours 6 O at 2.13–2.31 Å
Mn ×4 at 0.0000 0.5000 0.0000; neighbours 6 O at 2.16–2.24 Å
Si ×4 at 0.0965 0.7500 0.4278; neighbours 4 O at 1.62–1.66 Å
O ×8 at 0.8361 0.4590 0.7141; neighbours 1 Si at 1.64 Å, 3 Mn at 2.15–2.31 Å
O ×4 at 0.4532 0.7500 0.2101; neighbours 1 Si at 1.66 Å, 3 Mn at 2.13–2.16 Å
O ×4 at 0.5940 0.7500 0.7409; neighbours 1 Si at 1.62 Å, 3 Mn at 2.19–2.26 Å
Volume 80.2 Å³ per formula unit, formation energy -2.610 eV/atom

Na3H7C2O6
Space group C2 (No. 5), 72 atoms in the conventional cell
Cell: a = 23.720 Å, b = 3.460 Å, c = 9.755 Å, β = 91.76 °
Na ×4 at 0.6261 0.1826 0.5914; neighbours 4 O at 2.25–2.41 Å
Na ×4 at 0.8778 0.2968 0.8863; neighbours 4 O at 2.28–2.40 Å
Na ×2 at 0.5000 0.7622 0.5000; neighbours 6 O at 2.33–2.44 Å
Na ×2 at 0.5000 0.2518 0.0000; neighbours 6 O at 2.28–2.55 Å
H ×4 at 0.7962 0.2137 0.4913
H ×4 at 0.6986 0.2790 0.0094
H ×4 at 0.7344 0.2517 0.2592
H ×4 at 0.7640 0.2340 0.2364
H ×4 at 0.9914 0.5066 0.2515; neighbours 1 O at 1.04 Å
H ×4 at 0.8143 0.1790 0.5545
H ×4 at 0.6804 0.3148 0.9467
C ×4 at 0.5793 0.2476 0.3029; neighbours 3 O at 1.28–1.30 Å
C ×4 at 0.9179 0.2567 0.1996; neighbours 3 O at 1.26–1.34 Å
O ×4 at 0.9532 0.4232 0.2925; neighbours 1 H at 1.04 Å, 1 C at 1.34 Å, 2 Na at 2.35–2.40 Å
O ×4 at 0.5457 0.1254 0.2036; neighbours 1 C at 1.30 Å, 2 Na at 2.28–2.33 Å
O ×4 at 0.5607 0.2823 0.4237; neighbours 1 C at 1.28 Å, 3 Na at 2.25–2.44 Å
O ×4 at 0.9340 0.2206 0.0785; neighbours 1 C at 1.26 Å, 3 Na at 2.28–2.55 Å
O ×4 at 0.6305 0.3191 0.2748; neighbours 1 C at 1.28 Å, 2 Na at 2.29–2.40 Å
O ×4 at 0.8709 0.1596 0.2447; neighbours 1 C at 1.26 Å, 2 Na at 2.30–2.41 Å
Volume 200.1 Å³ per formula unit, formation energy -1.178 eV/atom

Mg14WMn
Space group Amm2 (No. 38), 32 atoms in the conventional cell
Cell: a = 10.020 Å, b = 6.169 Å, c = 10.848 Å
Mg ×2 at 0.0000 0.5000 0.6655; neighbours 12 Mg at 3.08–3.21 Å
Mg ×2 at 0.0000 0.0000 0.6670; neighbours 12 Mg at 3.08–3.18 Å
Mg ×4 at 0.5000 0.7504 0.4167; neighbours 8 Mg at 2.99–3.09 Å, 2 W at 3.08–3.16 Å, 2 Mn at 3.10–3.14 Å
Mg ×4 at 0.0000 0.7491 0.4182; neighbours 12 Mg at 3.07–3.23 Å
Mg ×8 at 0.2653 0.7554 0.5866; neighbours 1 W at 2.94 Å, 1 Mn at 2.97 Å, 10 Mg at 2.99–3.23 Å
Mg ×4 at 0.2525 0.0000 0.3294; neighbours 1 Mn at 3.03 Å, 11 Mg at 3.07–3.17 Å
Mg ×4 at 0.2596 0.5000 0.3273; neighbours 1 W at 2.94 Å, 11 Mg at 3.02–3.22 Å
Mn ×2 at 0.5000 0.5000 0.6686; neighbours 10 Mg at 2.97–3.14 Å, 2 W at 3.08 Å
W ×2 at 0.5000 0.0000 0.6713; neighbours 10 Mg at 2.94–3.16 Å, 2 Mn at 3.08 Å
Volume 335.3 Å³ per formula unit, formation energy 0.172 eV/atom

MgPrBi2O6
Space group R-3 (No. 148), 30 atoms in the conventional cell
Cell: a = 5.972 Å, c = 14.108 Å
Pr ×3 at 0.3333 0.6667 0.1667; neighbours 6 O at 2.24 Å
Mg ×3 at 0.0000 0.0000 0.0000; neighbours 6 O at 2.10 Å
Bi ×6 at 0.3333 0.6667 0.4575; neighbours 6 O at 2.25–2.50 Å
O ×18 at 0.2330 0.9415 0.0969; neighbours 1 Mg at 2.10 Å, 1 Pr at 2.24 Å, 2 Bi at 2.25–2.50 Å
Volume 145.2 Å³ per formula unit, formation energy -2.068 eV/atom